## Crystal structure (calculated, from a machine-learned potential, ±0.05 eV/atom)

Nb5SiSn2
Space group I4/mcm (No. 140), 32 atoms in the conventional cell
Cell: a = 10.544 Å, c = 5.120 Å
Nb ×16 at 0.0704 0.2121 0.5000; neighbours 2 Si at 2.68 Å, 4 Sn at 2.79–3.03 Å, 9 Nb at 2.96–3.38 Å
Nb ×4 at 0.0000 0.5000 0.2500; neighbours 10 Nb at 2.56–3.38 Å, 4 Sn at 2.82 Å
Si ×4 at 0.0000 0.0000 0.2500; neighbours 2 Si at 2.56 Å, 8 Nb at 2.68 Å
Sn ×8 at 0.8315 0.6685 0.0000; neighbours 10 Nb at 2.79–3.03 Å
Volume 142.3 Å³ per formula unit, formation energy −0.441 eV/atom

---

## Crystal structures (±0.05 eV per atom)

Nb6SiSn
Space group Pm-3 (No. 200), 8 atoms in the conventional cell
Cell: a = 5.178 Å
Nb ×6 at 0.0000 0.5000 0.7582; neighbours 10 Nb at 2.50–3.17 Å, 2 Si at 2.88 Å, 2 Sn at 2.91 Å
Si ×1 at 0.0000 0.0000 0.0000; neighbours 12 Nb at 2.88 Å
Sn ×1 at 0.5000 0.5000 0.5000; neighbours 12 Nb at 2.91 Å
Volume 138.8 Å³ per formula unit, formation energy -2.40 eV per formula unit

Ta5Nb5Si6
Space group Cm (No. 8), 32 atoms in the conventional cell
Cell: a = 14.083 Å, b = 5.084 Å, c = 9.956 Å, β = 134.94 °
Ta ×2 at 0.9250 0.5000 0.1452; neighbours 6 Si at 2.64–2.93 Å, 5 Nb at 2.88–3.28 Å, 4 Ta at 2.95–3.15 Å
Ta ×2 at 0.0752 0.0000 0.2956; neighbours 6 Si at 2.65–2.93 Å, 5 Nb at 2.88–3.28 Å, 4 Ta at 2.95–3.15 Å
Ta ×2 at 0.9245 0.0000 0.7040; neighbours 6 Si at 2.65–2.93 Å, 7 Nb at 2.88–3.28 Å, 2 Ta at 3.15 Å
Ta ×4 at 0.0000 0.2499 0.4999; neighbours 5 Ta at 2.54–3.15 Å, 4 Si at 2.64 Å, 5 Nb at 3.16 Å
Nb ×2 at 0.7194 0.0000 0.2956; neighbours 6 Si at 2.64–2.93 Å, 6 Ta at 2.88–3.27 Å, 3 Nb at 2.96–3.28 Å
Nb ×2 at 0.2804 0.0000 0.7043; neighbours 6 Si at 2.64–2.93 Å, 6 Ta at 2.88–3.28 Å, 3 Nb at 2.96–3.27 Å
Nb ×2 at 0.2805 0.5000 0.8564; neighbours 6 Si at 2.64–2.93 Å, 3 Nb at 2.88–2.96 Å, 6 Ta at 3.16–3.28 Å
Nb ×2 at 0.7196 0.5000 0.1436; neighbours 6 Si at 2.64–2.93 Å, 5 Ta at 2.88–3.28 Å, 4 Nb at 2.96–3.25 Å
Nb ×2 at 0.0753 0.5000 0.8552; neighbours 6 Si at 2.64–2.93 Å, 5 Nb at 2.88–3.28 Å, 4 Ta at 2.95–3.16 Å
Si ×4 at 0.0000 0.7501 0.9999; neighbours 2 Si at 2.54 Å, 5 Nb at 2.64 Å, 3 Ta at 2.64 Å
Si ×2 at 0.1649 0.0000 0.8292; neighbours 6 Nb at 2.64–2.93 Å, 4 Ta at 2.65 Å
Si ×2 at 0.8352 0.0000 0.1710; neighbours 5 Ta at 2.64–2.93 Å, 5 Nb at 2.65–2.93 Å
Si ×2 at 0.8350 0.5000 0.4994; neighbours 5 Nb at 2.64–2.93 Å, 5 Ta at 2.65–2.93 Å
Si ×2 at 0.1650 0.5000 0.5007; neighbours 4 Nb at 2.64–2.93 Å, 6 Ta at 2.64–2.93 Å
Volume 252.3 Å³ per formula unit, formation energy -10.52 eV per formula unit

NbTc2Si
Space group Fm-3m (No. 225), 16 atoms in the conventional cell
Cell: a = 6.124 Å
Nb ×4 at 0.5000 0.0000 0.5000; neighbours 8 Tc at 2.65 Å, 6 Si at 3.06 Å
Si ×4 at 0.5000 0.5000 0.5000; neighbours 8 Tc at 2.65 Å, 6 Nb at 3.06 Å
Tc ×8 at 0.2500 0.2500 0.7500; neighbours 4 Si at 2.65 Å, 4 Nb at 2.65 Å, 6 Tc at 3.06 Å
Volume 57.4 Å³ per formula unit, formation energy -1.83 eV per formula unit

Nb2SiTe4
Space group P2/m (No. 10), 7 atoms in the conventional cell
Cell: a = 6.910 Å, b = 3.524 Å, c = 7.494 Å, β = 106.76 °
Nb ×2 at 0.2049 0.5000 0.0007; neighbours 2 Si at 2.70 Å, 4 Nb at 2.83–4.08 Å, 6 Te at 2.88–2.91 Å
Si ×1 at 0.5000 0.0000 0.0000; neighbours 4 Nb at 2.70 Å, 4 Te at 2.72 Å
Te ×2 at 0.0766 0.0000 0.2482; neighbours 4 Nb at 2.88 Å
Te ×2 at 0.4091 0.5000 0.7119; neighbours 2 Si at 2.72 Å, 2 Nb at 2.90 Å
Volume 174.7 Å³ per formula unit, formation energy -3.69 eV per formula unit